## Relaxed crystal structures (calculated, ±0.05 eV/atom)

### Mg2Y
Space group C2/m (No. 12), 12 atoms in the conventional cell
Cell: a = 12.419 Å, b = 3.779 Å, c = 7.059 Å, β = 108.80 °
Y ×4 at 0.3403 0.5000 0.4142; neighbours 9 Mg at 3.21–3.93 Å, 5 Y at 3.44–3.78 Å
Mg ×4 at 0.1594 0.0000 0.0776; neighbours 6 Mg at 3.13–3.38 Å, 4 Y at 3.29–3.59 Å
Mg ×4 at 0.0064 0.5000 0.2356; neighbours 5 Mg at 3.13–3.28 Å, 5 Y at 3.21–3.93 Å
Volume 78.4 Å³ per formula unit, formation energy -0.039 eV/atom

### Mg2Y
Space group Cmmm (No. 65), 12 atoms in the conventional cell
Cell: a = 5.138 Å, b = 15.437 Å, c = 3.905 Å
Y ×4 at 0.5000 0.1689 0.0000; neighbours 10 Mg at 3.23–3.66 Å, 4 Y at 3.59–3.90 Å
Mg ×2 at 0.5000 0.0000 0.5000; neighbours 8 Mg at 3.23–3.52 Å, 4 Y at 3.26 Å
Mg ×4 at 0.0000 0.1559 0.5000; neighbours 4 Mg at 3.10–3.52 Å, 6 Y at 3.23–3.34 Å
Mg ×2 at 0.0000 0.0000 0.0000; neighbours 8 Mg at 3.10–3.23 Å, 4 Y at 3.66 Å
Volume 77.4 Å³ per formula unit, formation energy -0.077 eV/atom

### Mg2Y
Space group Cmcm (No. 63), 12 atoms in the conventional cell
Cell: a = 4.687 Å, b = 13.101 Å, c = 5.012 Å
Y ×4 at 0.5000 0.4088 0.7500; neighbours 10 Mg at 3.19–3.43 Å, 4 Y at 3.46–4.69 Å
Mg ×4 at 0.5000 0.7425 0.7500; neighbours 8 Mg at 3.06–3.44 Å, 4 Y at 3.19 Å
Mg ×4 at 0.0000 0.5922 0.7500; neighbours 6 Mg at 3.06–3.48 Å, 6 Y at 3.36–3.43 Å
Volume 76.9 Å³ per formula unit, formation energy -0.061 eV/atom

### Mg2Y
Space group P6/mmm (No. 191), 3 atoms in the conventional cell
Cell: a = 5.177 Å, c = 3.385 Å
Y ×1 at 0.0000 0.0000 0.5000; neighbours 2 Y at 3.38 Å, 12 Mg at 3.43 Å
Mg ×2 at 0.3333 0.6667 0.0000; neighbours 5 Mg at 2.99–3.38 Å, 6 Y at 3.43 Å
Volume 78.5 Å³ per formula unit, formation energy -0.083 eV/atom
Same arrangement of atoms: Mg2Ce, Mg2Ho, Mg2La

* * *

## Relaxed crystal structure

### Mg2Y
Space group P-6m2 (No. 187), 6 atoms in the conventional cell
Cell: a = 3.393 Å, c = 16.141 Å
Y ×2 at 0.6667 0.3333 0.6724; neighbours 6 Mg at 3.38–3.40 Å, 6 Y at 3.39 Å
Mg ×1 at 0.6667 0.3333 0.0000; neighbours 12 Mg at 3.20–3.39 Å
Mg ×2 at 0.0000 0.0000 0.8431; neighbours 9 Mg at 3.20–3.39 Å, 3 Y at 3.38 Å
Mg ×1 at 0.0000 0.0000 0.5000; neighbours 6 Mg at 3.39 Å, 6 Y at 3.40 Å
Volume 80.5 Å³ per formula unit, formation energy 0.056 eV/atom